## Crystal structure (computed, ±0.03 eV/atom)

CsZnNiF6
Space group Imma (No. 74), 36 atoms in the conventional cell
Cell: a = 7.073 Å, b = 7.443 Å, c = 10.001 Å
Cs ×4 at 0.0000 0.7500 0.1307; neighbours 18 F at 3.00–3.74 Å
Zn ×4 at 0.7500 0.7500 0.7500; neighbours 6 F at 1.94–2.05 Å
Ni ×4 at 0.5000 0.5000 0.0000; neighbours 6 F at 1.80–1.96 Å
F ×4 at 0.5000 0.7500 0.0614; neighbours 2 Ni at 1.96 Å, 3 Cs at 3.08–3.60 Å
F ×4 at 0.0000 0.2500 0.1696; neighbours 2 Zn at 1.94 Å, 3 Cs at 3.00–3.74 Å
F ×16 at 0.3177 0.9549 0.8784; neighbours 1 Ni at 1.80 Å, 1 Zn at 2.05 Å, 3 Cs at 3.14–3.71 Å
Volume 131.6 Å³ per formula unit, formation energy -2.436 eV/atom

## Crystal structures (±1.2 kcal/mol per atom)

### Ho4PdGa12
Space group Im-3m (No. 229), 34 atoms in the conventional cell
Cell: a = 8.505 Å
Ho ×8; neighbours 12 Ga at 3.01–3.03 Å, 2 Pd at 3.68 Å, 6 Ho at 4.25 Å
Ga ×12; neighbours 8 Ga at 2.75–3.01 Å, 4 Ho at 3.01 Å
Ga ×12; neighbours 1 Pd at 2.51 Å, 4 Ga at 2.75 Å, 4 Ho at 3.03 Å
Pd ×2; neighbours 6 Ga at 2.51 Å, 8 Ho at 3.68 Å
Volume 307.6 Å³ per formula unit, formation energy −276 kcal/mol
Same arrangement of atoms: U4PdGa12, Gd4PdGa12, Tb4AgGa12, Ho4PtGa12

### K3AlP2O8
Space group P2_1/c (No. 14), 168 atoms in the conventional cell
Cell: a = 20.225 Å, b = 9.794 Å, c = 13.455 Å, β = 100.67 °
K ×4; neighbours 8 O at 2.60–3.21 Å
K ×4; neighbours 7 O at 2.60–3.33 Å
K ×4; neighbours 7 O at 2.62–3.54 Å
K ×4; neighbours 6 O at 2.69–2.99 Å
K ×4; neighbours 8 O at 2.67–3.29 Å
K ×4; neighbours 7 O at 2.66–3.01 Å
K ×4; neighbours 8 O at 2.63–3.55 Å
K ×4; neighbours 7 O at 2.56–3.06 Å
K ×4; neighbours 7 O at 2.68–3.31 Å
Al ×4; neighbours 4 O at 1.73–1.77 Å
Al ×4; neighbours 4 O at 1.73–1.75 Å
Al ×4; neighbours 4 O at 1.73–1.75 Å
P ×4; neighbours 4 O at 1.50–1.57 Å
P ×4; neighbours 4 O at 1.50–1.58 Å
P ×4; neighbours 4 O at 1.50–1.58 Å
P ×4; neighbours 4 O at 1.50–1.59 Å
P ×4; neighbours 4 O at 1.50–1.57 Å
P ×4; neighbours 4 O at 1.50–1.58 Å
O ×4; neighbours 1 P at 1.57 Å, 1 Al at 1.75 Å, 2 K at 2.93–3.00 Å
O ×4; neighbours 1 P at 1.50 Å, 3 K at 2.60–2.72 Å
O ×4; neighbours 1 P at 1.51 Å, 4 K at 2.66–3.10 Å
O ×4; neighbours 1 P at 1.57 Å, 1 Al at 1.73 Å, 3 K at 2.99–3.33 Å
O ×4; neighbours 1 P at 1.50 Å, 3 K at 2.60–2.82 Å
O ×4; neighbours 1 P at 1.51 Å, 3 K at 2.67–2.72 Å
O ×4; neighbours 1 P at 1.57 Å, 1 Al at 1.75 Å, 2 K at 2.85–3.11 Å
O ×4; neighbours 1 P at 1.58 Å, 1 Al at 1.74 Å, 1 K at 3.28 Å
O ×4; neighbours 1 P at 1.50 Å, 4 K at 2.68–3.54 Å
O ×4; neighbours 1 P at 1.58 Å, 1 Al at 1.74 Å, 2 K at 2.77–3.01 Å
O ×4; neighbours 1 P at 1.51 Å, 4 K at 2.66–3.06 Å
O ×4; neighbours 1 P at 1.58 Å, 1 Al at 1.74 Å, 2 K at 2.93–2.99 Å
O ×4; neighbours 1 P at 1.50 Å, 3 K at 2.61–2.66 Å
O ×4; neighbours 1 P at 1.56 Å, 1 Al at 1.73 Å, 1 K at 2.81 Å
O ×4; neighbours 1 P at 1.59 Å, 1 Al at 1.77 Å, 2 K at 2.96–3.07 Å
O ×4; neighbours 1 P at 1.51 Å, 4 K at 2.70–2.86 Å
O ×4; neighbours 1 P at 1.50 Å, 4 K at 2.62–3.55 Å
O ×4; neighbours 1 P at 1.57 Å, 1 Al at 1.74 Å, 2 K at 2.77–3.11 Å
O ×4; neighbours 1 P at 1.50 Å, 4 K at 2.69–3.29 Å
O ×4; neighbours 1 P at 1.57 Å, 1 Al at 1.73 Å, 2 K at 3.06 Å
O ×4; neighbours 1 P at 1.58 Å, 1 Al at 1.74 Å, 2 K at 2.82–2.97 Å
O ×4; neighbours 1 P at 1.51 Å, 3 K at 2.64–2.68 Å
O ×4; neighbours 1 P at 1.57 Å, 1 Al at 1.74 Å, 2 K at 2.77–3.31 Å
O ×4; neighbours 1 P at 1.50 Å, 3 K at 2.56–2.74 Å
Volume 218.3 Å³ per formula unit, formation energy −894 kcal/mol

### TiCrTc2
Space group Fm-3m (No. 225), 16 atoms in the conventional cell
Cell: a = 6.054 Å
Ti ×4; neighbours 8 Tc at 2.62 Å, 6 Cr at 3.03 Å
Cr ×4; neighbours 8 Tc at 2.62 Å, 6 Ti at 3.03 Å
Tc ×8; neighbours 4 Cr at 2.62 Å, 4 Ti at 2.62 Å, 6 Tc at 3.03 Å
Volume 55.5 Å³ per formula unit, formation energy −24 kcal/mol
Same arrangement of atoms: Zr2MoIr, LiPd2Hg, Sc2OsNi, W2HgIn

### LiMnP4O12
Space group C2/c (No. 15), 72 atoms in the conventional cell
Cell: a = 16.051 Å, b = 7.083 Å, c = 9.878 Å, β = 126.15 °
Li ×4; neighbours 4 O at 1.85–2.38 Å
Mn ×4; neighbours 6 O at 1.94–2.22 Å
P ×8; neighbours 4 O at 1.46–1.61 Å
P ×8; neighbours 4 O at 1.51–1.56 Å
O ×8; neighbours 1 P at 1.52 Å, 1 Mn at 2.01 Å
O ×8; neighbours 1 P at 1.49 Å, 1 Mn at 2.22 Å, 1 Li at 2.38 Å
O ×8; neighbours 2 P at 1.56–1.61 Å
O ×8; neighbours 2 P at 1.56–1.61 Å
O ×8; neighbours 1 P at 1.46 Å, 1 Li at 1.85 Å
O ×8; neighbours 1 P at 1.51 Å, 1 Mn at 1.94 Å
Volume 226.7 Å³ per formula unit, formation energy −966 kcal/mol

### Li2VSiO4
Space group Pnma (No. 62), 32 atoms in the conventional cell
Cell: a = 10.185 Å, b = 6.705 Å, c = 4.695 Å
Li ×8; neighbours 4 O at 1.90–1.94 Å
V ×4; neighbours 5 O at 2.08–2.56 Å
Si ×4; neighbours 4 O at 1.62–1.65 Å
O ×8; neighbours 1 Si at 1.62 Å, 2 Li at 1.93–1.94 Å, 1 V at 2.08 Å
O ×4; neighbours 1 Si at 1.64 Å, 2 Li at 1.90 Å, 1 V at 2.09 Å
O ×4; neighbours 1 Si at 1.65 Å, 2 Li at 1.93 Å, 2 V at 2.18–2.56 Å
Volume 80.1 Å³ per formula unit, formation energy −476 kcal/mol

### Na4MgNbSi2PO12
Space group Cc (No. 9), 84 atoms in the conventional cell
Cell: a = 15.175 Å, b = 8.999 Å, c = 8.883 Å, β = 124.65 °
Na ×4; neighbours 7 O at 2.33–2.86 Å
Na ×4; neighbours 7 O at 2.29–2.96 Å
Na ×4; neighbours 7 O at 2.34–2.84 Å
Na ×4; neighbours 6 O at 2.35–2.64 Å
Mg ×4; neighbours 6 O at 1.95–2.25 Å
Nb ×4; neighbours 6 O at 1.91–2.11 Å
Si ×4; neighbours 4 O at 1.57–1.70 Å
Si ×4; neighbours 4 O at 1.57–1.69 Å
P ×4; neighbours 4 O at 1.49–1.59 Å
O ×4; neighbours 1 P at 1.49 Å, 1 Mg at 2.03 Å, 1 Na at 2.33 Å
O ×4; neighbours 1 Si at 1.57 Å, 1 Mg at 1.97 Å, 2 Na at 2.34–2.84 Å
O ×4; neighbours 1 Si at 1.57 Å, 1 Mg at 1.95 Å, 1 Na at 2.32 Å
O ×4; neighbours 1 Si at 1.69 Å, 1 Nb at 1.91 Å, 2 Na at 2.49–2.84 Å
O ×4; neighbours 1 Si at 1.70 Å, 1 Nb at 1.91 Å, 2 Na at 2.77–2.86 Å
O ×4; neighbours 1 P at 1.59 Å, 1 Nb at 1.96 Å, 1 Na at 2.96 Å
O ×4; neighbours 1 Si at 1.60 Å, 1 Mg at 2.13 Å, 3 Na at 2.36–2.37 Å
O ×4; neighbours 1 Si at 1.59 Å, 1 Mg at 2.05 Å, 3 Na at 2.29–2.45 Å
O ×4; neighbours 1 P at 1.51 Å, 1 Mg at 2.25 Å, 3 Na at 2.37–2.50 Å
O ×4; neighbours 1 P at 1.56 Å, 1 Nb at 2.11 Å, 3 Na at 2.42–2.70 Å
O ×4; neighbours 1 Si at 1.66 Å, 1 Nb at 2.00 Å, 3 Na at 2.43–2.76 Å
O ×4; neighbours 1 Si at 1.66 Å, 1 Nb at 2.00 Å, 3 Na at 2.46–2.66 Å
Volume 249.5 Å³ per formula unit, formation energy −1333 kcal/mol

### AuAl
Space group P2_1/m (No. 11), 8 atoms in the conventional cell
Cell: a = 6.312 Å, b = 3.306 Å, c = 6.388 Å, β = 92.94 °
Al ×2; neighbours 6 Au at 2.58–2.71 Å, 2 Al at 2.90 Å
Al ×2; neighbours 6 Au at 2.60–2.73 Å, 2 Al at 2.98 Å
Au ×2; neighbours 6 Al at 2.60–2.71 Å, 5 Au at 2.92–3.31 Å
Au ×2; neighbours 6 Al at 2.58–2.73 Å, 5 Au at 2.88–3.31 Å
Volume 33.3 Å³ per formula unit, formation energy −17 kcal/mol

### MgMo2W2Te2Se4S2
Space group Cm (No. 8), 26 atoms in the conventional cell
Cell: a = 5.717 Å, b = 3.301 Å, c = 39.234 Å, β = 92.74 °
Mg ×2; neighbours 1 S at 2.72 Å, 1 Se at 2.82 Å
Te ×2; neighbours 3 Mo at 2.68 Å, 6 Te at 3.30 Å
Te ×2; neighbours 3 Mo at 2.68 Å, 6 Te at 3.30 Å
Mo ×2; neighbours 6 Te at 2.68 Å, 6 Mo at 3.30 Å
Mo ×2; neighbours 6 Se at 2.53 Å
W ×2; neighbours 6 S at 2.43 Å
W ×2; neighbours 6 Se at 2.53 Å
Se ×2; neighbours 3 Mo at 2.53 Å, 1 Mg at 2.82 Å
Se ×2; neighbours 3 W at 2.53 Å
Se ×2; neighbours 3 Mo at 2.53 Å
Se ×2; neighbours 3 W at 2.53 Å
S ×2; neighbours 3 W at 2.44 Å, 1 Mg at 2.72 Å
S ×2; neighbours 3 W at 2.43 Å
Volume 369.8 Å³ per formula unit, formation energy −161 kcal/mol